Bond lengths by coordination number (calculated)

- V(II)–F: neighbours 6, average length, median 2.08 Å, average length, middle 80% 2.06–2.09 Å, crystals 42, example LiVF3

| bond | neighbours | average length, median (Å) | average length, middle 80% (Å) | crystals | example |
| --- | --- | --- | --- | --- | --- |
| V(III)–N | 4 | 2.00 | 1.95–2.04 | 4 | Na3VN2 |

bond  neighbours  average length, median (Å)  average length, middle 80% (Å)  crystals  example
W–F   6           1.97                        1.88–2.06                       25        WF5
W–F   7           1.94                        1.88–2.03                       4         CsWF7

- W(IV)–F: neighbours 6, average length, median 1.97 Å, average length, middle 80% 1.97–1.97 Å, crystals 5, example AlW3F15

- As(III)–O: neighbours 3, average length, median 1.77 Å, average length, middle 80% 1.76–1.79 Å, crystals 24, example NaAsO2

bond: As–Cl, As–Cl
neighbours: 3, 6
average length, median (Å): 2.18, 2.47
average length, middle 80% (Å): 2.18–2.32, 2.45–2.49
crystals: 7, 30
example: Cs3As2Cl9, K2TlAsCl6